Crystal structures (computed, ±0.03 eV/atom)

### LiMnP2O7
Space group P1 (No. 1), 44 atoms in the conventional cell
Cell: a = 6.213 Å, b = 9.299 Å, c = 10.456 Å, α = 66.68 °, β = 86.70 °, γ = 71.62 °
Li ×1; neighbours 5 O at 1.91–2.39 Å
Li ×1; neighbours 3 O at 1.91–2.03 Å
Li ×1; neighbours 5 O at 1.95–2.35 Å
Li ×1; neighbours 3 O at 1.90–1.97 Å
Mn ×1; neighbours 6 O at 1.83–2.40 Å
Mn ×1; neighbours 6 O at 1.88–2.22 Å
Mn ×1; neighbours 6 O at 1.90–2.31 Å
Mn ×1; neighbours 6 O at 1.86–2.46 Å
P ×1; neighbours 4 O at 1.51–1.60 Å
P ×1; neighbours 4 O at 1.50–1.59 Å
P ×1; neighbours 4 O at 1.50–1.60 Å
P ×1; neighbours 4 O at 1.50–1.59 Å
P ×1; neighbours 4 O at 1.50–1.59 Å
P ×1; neighbours 4 O at 1.50–1.59 Å
P ×1; neighbours 4 O at 1.50–1.60 Å
P ×1; neighbours 4 O at 1.50–1.58 Å
O ×1; neighbours 1 P at 1.50 Å, 2 Li at 1.91–1.97 Å
O ×1; neighbours 2 P at 1.59 Å
O ×1; neighbours 1 P at 1.50 Å, 1 Mn at 1.90 Å
O ×1; neighbours 1 P at 1.51 Å, 1 Mn at 1.91 Å
O ×1; neighbours 1 P at 1.50 Å, 2 Li at 1.90 Å
O ×1; neighbours 2 P at 1.59 Å
O ×1; neighbours 1 P at 1.52 Å, 1 Mn at 1.94 Å, 1 Li at 2.27 Å
O ×1; neighbours 1 P at 1.53 Å, 1 Mn at 1.89 Å, 1 Li at 2.32 Å
O ×1; neighbours 1 P at 1.50 Å, 1 Mn at 1.90 Å
O ×1; neighbours 1 P at 1.52 Å, 1 Li at 2.03 Å, 1 Mn at 2.13 Å
O ×1; neighbours 2 P at 1.58 Å
O ×1; neighbours 1 P at 1.53 Å, 1 Mn at 1.86 Å
O ×1; neighbours 1 P at 1.51 Å, 1 Mn at 1.93 Å
O ×1; neighbours 1 P at 1.50 Å, 1 Mn at 1.95 Å
O ×1; neighbours 1 P at 1.54 Å, 2 Mn at 1.92–2.40 Å
O ×1; neighbours 1 P at 1.50 Å, 1 Li at 1.99 Å, 1 Mn at 2.11 Å
O ×1; neighbours 1 P at 1.54 Å, 1 Mn at 1.88 Å, 1 Li at 2.15 Å
O ×1; neighbours 1 P at 1.50 Å, 1 Li at 2.00 Å, 1 Mn at 2.22 Å
O ×1; neighbours 1 P at 1.50 Å, 1 Li at 1.96 Å, 1 Mn at 2.31 Å
O ×1; neighbours 1 P at 1.54 Å, 1 Mn at 1.90 Å, 1 Li at 2.21 Å
O ×1; neighbours 1 P at 1.53 Å, 2 Mn at 1.92–2.46 Å
O ×1; neighbours 1 P at 1.50 Å, 1 Li at 1.95 Å, 1 Mn at 2.13 Å
O ×1; neighbours 1 P at 1.50 Å, 1 Mn at 1.93 Å
O ×1; neighbours 1 P at 1.51 Å, 1 Mn at 1.97 Å, 1 Li at 2.35 Å
O ×1; neighbours 1 P at 1.52 Å, 1 Mn at 1.83 Å
O ×1; neighbours 1 P at 1.53 Å, 2 Li at 2.01–2.39 Å, 1 Mn at 2.20 Å
O ×1; neighbours 2 P at 1.59 Å
O ×1; neighbours 1 P at 1.51 Å, 1 Mn at 1.90 Å
Volume 131.2 Å³ per formula unit, formation energy -2.436 eV/atom

---

### Li2MnP2O7
Space group P2_1/c (No. 14), 48 atoms in the conventional cell
Cell: a = 5.071 Å, b = 13.655 Å, c = 9.080 Å, β = 121.15 °
Li ×4; neighbours 4 O at 1.95–2.20 Å
Li ×4; neighbours 4 O at 1.86–2.03 Å
Mn ×4; neighbours 5 O at 2.12–2.20 Å
P ×4; neighbours 4 O at 1.52–1.59 Å
P ×4; neighbours 4 O at 1.49–1.64 Å
O ×4; neighbours 1 P at 1.52 Å, 1 Li at 1.95 Å, 1 Mn at 2.14 Å
O ×4; neighbours 2 P at 1.59–1.64 Å
O ×4; neighbours 1 P at 1.53 Å, 1 Li at 2.03 Å, 1 Mn at 2.13 Å
O ×4; neighbours 1 P at 1.52 Å, 1 Li at 1.96 Å, 1 Mn at 2.12 Å
O ×4; neighbours 1 P at 1.52 Å, 2 Li at 2.03–2.20 Å, 1 Mn at 2.20 Å
O ×4; neighbours 1 P at 1.52 Å, 1 Li at 2.04 Å, 1 Mn at 2.12 Å
O ×4; neighbours 1 P at 1.49 Å, 2 Li at 1.86–1.95 Å
Volume 134.5 Å³ per formula unit, formation energy -2.568 eV/atom

* * *

Crystal structure (±0.7 kcal/mol per atom)

### Li3MnP2O8
Space group P2_1/c (No. 14), 28 atoms in the conventional cell
Cell: a = 4.722 Å, b = 8.887 Å, c = 7.710 Å, β = 123.77 °
Li ×2 at 0.5000 0.5000 0.5000; neighbours 4 O at 1.96–1.99 Å
Li ×4 at 0.1649 0.8681 0.1683; neighbours 5 O at 1.99–2.21 Å
Mn ×2 at 0.0000 0.0000 0.5000; neighbours 6 O at 1.91–2.32 Å
P ×4 at 0.6732 0.8214 0.6968; neighbours 4 O at 1.51–1.56 Å
O ×4 at 0.6392 0.6520 0.7165; neighbours 1 P at 1.53 Å, 2 Li at 1.96–2.06 Å, 1 Mn at 2.32 Å
O ×4 at 0.7474 0.9071 0.8862; neighbours 1 P at 1.51 Å, 3 Li at 1.99–2.13 Å
O ×4 at 0.9694 0.6498 0.1669; neighbours 1 P at 1.56 Å, 1 Mn at 1.91 Å, 1 Li at 2.15 Å
O ×4 at 0.3337 0.8773 0.4990; neighbours 1 P at 1.56 Å, 1 Mn at 1.92 Å, 1 Li at 2.21 Å
Volume 134.5 Å³ per formula unit, formation energy -821 kcal/mol